Crystal structures (computed, ±1.2 kcal/mol per atom)

TaCo3
Space group P6_3/mmc (No. 194), 8 atoms in the conventional cell
Cell: a = 5.161 Å, c = 4.145 Å
Ta ×2 at 0.6667 0.3333 0.7500; neighbours 12 Co at 2.58 Å, 8 Ta at 3.63–4.15 Å
Co ×6 at 0.1588 0.3176 0.7500; neighbours 8 Co at 2.46–2.70 Å, 4 Ta at 2.58 Å
Volume 47.8 Å³ per formula unit, formation energy -21 kcal/mol
Same arrangement of atoms: ZrNi3

---

TaCo2
Space group Fd-3m (No. 227), 24 atoms in the conventional cell, origin choice 2
Cell: a = 6.715 Å
Ta ×8 at 0.1250 0.6250 0.6250; neighbours 12 Co at 2.78 Å, 4 Ta at 2.91 Å
Co ×16 at 0.2500 0.5000 0.2500; neighbours 6 Co at 2.37 Å, 6 Ta at 2.78 Å
Volume 37.8 Å³ per formula unit, formation energy -16 kcal/mol
Same arrangement of atoms: UAl2, NpCo2, YCu2, CrNi2

---

TaCo3
Space group P3m1 (No. 156), 12 atoms in the conventional cell
Cell: a = 4.699 Å, c = 7.684 Å
Ta ×1 at 0.0000 0.0000 0.4500; neighbours 15 Co at 2.66–2.84 Å, 1 Ta at 2.92 Å
Ta ×1 at 0.0000 0.0000 0.0697; neighbours 12 Co at 2.73–2.80 Å, 4 Ta at 2.92–2.97 Å
Ta ×1 at 0.3333 0.6667 0.9130; neighbours 13 Co at 2.66–2.92 Å, 3 Ta at 2.97 Å
Co ×1 at 0.6667 0.3333 0.5007; neighbours 9 Co at 2.35–2.75 Å, 3 Ta at 2.74 Å
Co ×1 at 0.6667 0.3333 0.0043; neighbours 6 Co at 2.35–2.39 Å, 6 Ta at 2.76–2.80 Å
Co ×3 at 0.8352 0.6705 0.7495; neighbours 8 Co at 2.32–2.77 Å, 4 Ta at 2.66–2.80 Å
Co ×3 at 0.4960 0.9920 0.2515; neighbours 7 Co at 2.29–2.71 Å, 5 Ta at 2.73–2.92 Å
Co ×1 at 0.3333 0.6667 0.5592; neighbours 12 Co at 2.71–2.77 Å, 4 Ta at 2.72–2.84 Å
Volume 49.0 Å³ per formula unit, formation energy -15 kcal/mol
Same arrangement of atoms: ZrMn3

---

Ta2Co
Space group Cmcm (No. 63), 24 atoms in the conventional cell
Cell: a = 5.076 Å, b = 8.802 Å, c = 8.394 Å
Ta ×4 at 0.5000 0.7996 0.2500; neighbours 4 Co at 2.41–2.67 Å, 12 Ta at 2.74–4.22 Å
Ta ×4 at 0.5000 0.0000 0.5000; neighbours 4 Co at 2.53 Å, 14 Ta at 2.74–4.22 Å
Ta ×8 at 0.0000 0.1687 0.5683; neighbours 6 Co at 2.85–3.09 Å, 10 Ta at 2.91–3.18 Å
Co ×8 at 0.7535 0.0655 0.2500; neighbours 10 Ta at 2.41–3.09 Å, 2 Co at 2.50–2.57 Å
Volume 46.9 Å³ per formula unit, formation energy -8 kcal/mol